Crystal structure (calculated, ±5 kJ/mol per atom)

C2H6Si
Space group C2 (No. 5), 252 atoms in the conventional cell
Cell: a = 16.197 Å, b = 10.926 Å, c = 16.137 Å, β = 116.94 °
Si: neighbours 1 to 4 Si at 2.34–2.36 Å, 0 to 3 C at 1.88 Å
H: neighbours 1 C at 1.09 Å
C: neighbours 3 H at 1.09 Å, 1 Si at 1.88 Å
Volume 90.9 Å³ per formula unit, formation energy -163 kJ/mol


Crystal structure (±0.7 kcal/mol per atom)

### LiPb2Bi2As2O10
Space group P1 (No. 1), 17 atoms in the conventional cell
Cell: a = 6.629 Å, b = 6.757 Å, c = 7.248 Å, α = 67.45 °, β = 78.05 °, γ = 73.15 °
Li ×1 at 0.0144 0.9734 0.0227; neighbours 4 O at 1.95–2.26 Å
Bi ×1 at 0.2503 0.2529 0.6224; neighbours 5 O at 2.24–2.68 Å
Bi ×1 at 0.7248 0.7328 0.4505; neighbours 5 O at 2.04–2.63 Å
As ×1 at 0.1811 0.7453 0.6523; neighbours 4 O at 1.66–1.70 Å
As ×1 at 0.8008 0.2799 0.3081; neighbours 4 O at 1.69 Å
Pb ×1 at 0.6541 0.7671 0.9365; neighbours 4 O at 2.23–2.54 Å
Pb ×1 at 0.3272 0.2344 0.1053; neighbours 5 O at 2.21–2.97 Å
O ×1 at 0.9719 0.2216 0.1170; neighbours 1 As at 1.69 Å, 1 Li at 1.97 Å, 1 Pb at 2.36 Å
O ×1 at 0.0626 0.6839 0.5006; neighbours 1 As at 1.70 Å, 2 Bi at 2.25–2.68 Å
O ×1 at 0.0253 0.8344 0.8290; neighbours 1 As at 1.66 Å, 1 Li at 1.95 Å, 1 Pb at 2.54 Å
O ×1 at 0.3482 0.4979 0.7574; neighbours 1 As at 1.70 Å, 1 Pb at 2.47 Å, 1 Bi at 2.50 Å
O ×1 at 0.7228 0.0561 0.4790; neighbours 1 As at 1.69 Å, 1 Bi at 2.27 Å
O ×1 at 0.3250 0.9313 0.5068; neighbours 1 As at 1.69 Å, 2 Bi at 2.50–2.63 Å, 1 Pb at 2.84 Å
O ×1 at 0.3473 0.0275 0.9261; neighbours 2 Pb at 2.21–2.26 Å, 1 Bi at 2.24 Å, 1 Li at 2.26 Å
O ×1 at 0.7335 0.8951 0.1478; neighbours 1 Li at 2.02 Å, 1 Bi at 2.04 Å, 2 Pb at 2.23–2.97 Å
O ×1 at 0.5817 0.4767 0.2288; neighbours 1 As at 1.69 Å, 1 Pb at 2.35 Å
O ×1 at 0.9290 0.3899 0.4096; neighbours 1 As at 1.69 Å, 2 Bi at 2.41–2.63 Å
Volume 285.2 Å³ per formula unit, formation energy -535 kcal/mol